Relaxed crystal structures (calculated, ±1.2 kcal/mol per atom)

### CaSb2O4
Space group I-4 (No. 82), 28 atoms in the conventional cell
Cell: a = 7.367 Å, c = 8.516 Å
Ca ×2; neighbours 4 O at 2.32 Å
Ca ×2; neighbours 8 O at 2.49–2.57 Å
Sb ×8; neighbours 3 O at 1.92–2.00 Å
O ×8; neighbours 2 Sb at 1.99 Å, 1 Ca at 2.57 Å
O ×8; neighbours 1 Sb at 1.92 Å, 2 Ca at 2.32–2.49 Å
Volume 115.5 Å³ per formula unit, formation energy -322 kcal/mol

### K3Nd3P4S16
Space group C2/c (No. 15), 104 atoms in the conventional cell
Cell: a = 16.092 Å, b = 11.562 Å, c = 14.628 Å, β = 90.38 °
K ×8; neighbours 8 S at 3.20–3.57 Å
K ×4; neighbours 8 S at 3.17–3.36 Å
Nd ×4; neighbours 8 S at 2.88–3.04 Å
Nd ×8; neighbours 8 S at 2.82–3.07 Å
P ×8; neighbours 4 S at 2.03–2.06 Å
P ×8; neighbours 4 S at 2.02–2.08 Å
S ×8; neighbours 1 P at 2.08 Å, 3 Nd at 3.01–3.07 Å
S ×8; neighbours 1 P at 2.03 Å, 1 Nd at 2.84 Å, 2 K at 3.32–3.57 Å
S ×8; neighbours 1 P at 2.04 Å, 1 Nd at 2.84 Å, 2 K at 3.25–3.53 Å
S ×8; neighbours 1 P at 2.03 Å, 1 Nd at 2.82 Å, 2 K at 3.20–3.33 Å
S ×8; neighbours 1 P at 2.02 Å, 1 Nd at 2.88 Å, 2 K at 3.17–3.39 Å
S ×8; neighbours 1 P at 2.06 Å, 2 Nd at 2.88–2.91 Å, 1 K at 3.20 Å
S ×8; neighbours 1 P at 2.05 Å, 2 Nd at 2.98–3.02 Å, 1 K at 3.36 Å
S ×8; neighbours 1 P at 2.03 Å, 1 Nd at 2.89 Å, 2 K at 3.24–3.27 Å
Volume 680.4 Å³ per formula unit, formation energy -765 kcal/mol

### KH3C2O3
Space group P-1 (No. 2), 18 atoms in the conventional cell
Cell: a = 3.715 Å, b = 5.515 Å, c = 9.682 Å, α = 78.78 °, β = 88.10 °, γ = 87.34 °
K ×2; neighbours 8 O at 2.68–2.95 Å
H ×2; neighbours 1 C at 1.09 Å
H ×2; neighbours 1 C at 1.09 Å
H ×2; neighbours 1 C at 1.09 Å
C ×2; neighbours 3 O at 1.24–1.38 Å
C ×2; neighbours 3 H at 1.09 Å, 1 O at 1.43 Å
O ×2; neighbours 2 C at 1.38–1.43 Å, 2 K at 2.74–2.95 Å
O ×2; neighbours 1 C at 1.24 Å, 2 K at 2.74 Å
O ×2; neighbours 1 C at 1.25 Å, 4 K at 2.68–2.91 Å
Volume 97.2 Å³ per formula unit, formation energy -229 kcal/mol

### SmTl9Te6
Space group I4/m (No. 87), 32 atoms in the conventional cell
Cell: a = 8.776 Å, c = 13.048 Å
Sm ×2; neighbours 6 Te at 3.11–3.16 Å, 8 Tl at 4.01 Å
Tl ×2; neighbours 6 Te at 3.42 Å
Tl ×16; neighbours 3 Te at 3.17–3.47 Å, 3 Tl at 3.46–3.48 Å, 1 Sm at 4.01 Å
Te ×4; neighbours 1 Sm at 3.11 Å, 1 Tl at 3.42 Å
Te ×8; neighbours 1 Sm at 3.16 Å, 7 Tl at 3.17–3.47 Å
Volume 502.5 Å³ per formula unit, formation energy -184 kcal/mol